Crystal structures (calculated, from a machine-learned potential, ±0.07 eV per atom)

### Pr2CuAl7
Space group P4mm (No. 99), 10 atoms in the conventional cell
Cell: a = 4.232 Å, c = 10.912 Å
Pr ×1; neighbours 12 Al at 3.16–3.39 Å, 4 Cu at 3.28 Å, 4 Pr at 4.23 Å
Pr ×1; neighbours 16 Al at 3.23–3.54 Å, 1 Cu at 4.08 Å, 4 Pr at 4.23 Å
Al ×2; neighbours 2 Cu at 2.46 Å, 6 Al at 2.65–2.99 Å, 4 Pr at 3.35–3.53 Å
Al ×2; neighbours 8 Al at 2.63–2.99 Å, 4 Pr at 3.39–3.54 Å
Al ×1; neighbours 5 Al at 2.51–2.63 Å, 4 Pr at 3.25 Å
Al ×1; neighbours 5 Al at 2.51–2.65 Å, 4 Pr at 3.23 Å
Al ×1; neighbours 1 Cu at 2.37 Å, 4 Al at 2.67 Å, 4 Pr at 3.16 Å
Cu ×1; neighbours 5 Al at 2.37–2.46 Å, 5 Pr at 3.28–4.08 Å
Volume 195.4 Å³ per formula unit, formation energy -4.52 eV per formula unit

### Sr2Ca2Cu3BiO8
Space group Fmm2 (No. 42), 64 atoms in the conventional cell
Cell: a = 11.345 Å, b = 11.360 Å, c = 6.601 Å
Sr ×8; neighbours 8 O at 2.50–2.77 Å
Ca ×8; neighbours 8 O at 2.42–2.72 Å
Cu ×4; neighbours 4 O at 2.03 Å
Cu ×8; neighbours 4 O at 1.96–1.99 Å
Bi ×4; neighbours 4 O at 2.17 Å
O ×16; neighbours 1 Cu at 1.96 Å, 1 Bi at 2.17 Å, 2 Ca at 2.42–2.72 Å, 2 Sr at 2.50–2.77 Å
O ×16; neighbours 2 Cu at 1.99–2.03 Å, 2 Ca at 2.48–2.66 Å, 2 Sr at 2.56–2.71 Å
Volume 212.7 Å³ per formula unit, formation energy -30.80 eV per formula unit

### CeP3O14
Space group P2_12_12_1 (No. 19), 72 atoms in the conventional cell
Cell: a = 6.671 Å, b = 11.948 Å, c = 13.119 Å
Ce ×4; neighbours 9 O at 2.20–3.24 Å
P ×4; neighbours 3 O at 1.50–1.64 Å, 1 P at 2.25 Å
P ×4; neighbours 2 O at 1.55–1.67 Å, 1 P at 2.25 Å
P ×4; neighbours 4 O at 1.49–1.65 Å
O ×4; neighbours 1 O at 1.41 Å, 1 P at 1.67 Å
O ×4; neighbours 2 P at 1.58–1.64 Å
O ×4; neighbours 1 O at 1.34 Å, 1 P at 1.65 Å
O ×4; neighbours 1 O at 1.35 Å, 1 Ce at 2.44 Å
O ×4; neighbours 1 P at 1.51 Å, 1 Ce at 2.29 Å
O ×4; neighbours 1 O at 1.21 Å
O ×4; neighbours 1 P at 1.55 Å, 1 Ce at 2.24 Å
O ×4; neighbours 1 P at 1.49 Å, 1 Ce at 2.36 Å
O ×4; neighbours 1 O at 1.35 Å, 1 Ce at 2.20 Å
O ×4; neighbours 1 P at 1.50 Å, 1 Ce at 2.31 Å
O ×4; neighbours 1 P at 1.49 Å, 1 Ce at 2.28 Å
O ×4; neighbours 1 O at 1.21 Å, 1 Ce at 3.22 Å
O ×4; neighbours 1 O at 1.34 Å
O ×4; neighbours 1 O at 1.41 Å, 1 Ce at 3.24 Å
Volume 261.4 Å³ per formula unit, formation energy -24.75 eV per formula unit

### Np3Tl
Space group Pm-3m (No. 221), 4 atoms in the conventional cell
Cell: a = 4.665 Å
Np ×3; neighbours 14 Np at 3.30–4.66 Å, 4 Tl at 3.30 Å
Tl ×1; neighbours 12 Np at 3.30 Å
Volume 101.5 Å³ per formula unit, formation energy 0.44 eV per formula unit

### MgCo6O8F4
Space group P1 (No. 1), 19 atoms in the conventional cell
Cell: a = 4.907 Å, b = 5.716 Å, c = 7.422 Å, α = 80.06 °, β = 81.77 °, γ = 78.83 °
Mg ×1; neighbours 3 O at 1.93–2.06 Å, 3 F at 1.97–2.07 Å
Co ×1; neighbours 5 O at 1.84–2.08 Å
Co ×1; neighbours 5 O at 1.80–1.99 Å
Co ×1; neighbours 4 O at 1.83–1.92 Å, 1 F at 2.02 Å
Co ×1; neighbours 3 O at 1.84–1.90 Å, 3 F at 2.06–2.11 Å
Co ×1; neighbours 4 O at 1.88–1.95 Å, 2 F at 2.17–2.20 Å
Co ×1; neighbours 3 F at 1.84–1.93 Å, 3 O at 1.85–1.89 Å
O ×1; neighbours 3 Co at 1.80–1.91 Å
O ×1; neighbours 3 Co at 1.85–2.08 Å, 1 Mg at 2.06 Å
O ×1; neighbours 3 Co at 1.85–1.92 Å
O ×1; neighbours 3 Co at 1.87–1.99 Å, 1 Mg at 1.93 Å
O ×1; neighbours 3 Co at 1.83–1.98 Å
O ×1; neighbours 3 Co at 1.84–1.94 Å
O ×1; neighbours 3 Co at 1.84–1.99 Å
O ×1; neighbours 3 Co at 1.89–1.91 Å, 1 Mg at 1.99 Å
F ×1; neighbours 2 Co at 1.84–2.11 Å, 1 Mg at 2.07 Å
F ×1; neighbours 2 Co at 1.85–2.17 Å, 1 Mg at 1.97 Å
F ×1; neighbours 2 Co at 1.93–2.07 Å, 1 Mg at 1.97 Å
F ×1; neighbours 3 Co at 2.02–2.20 Å
Volume 199.9 Å³ per formula unit, formation energy -29.05 eV per formula unit

### Zn5CuN4
Space group Pmmn (No. 59), 20 atoms in the conventional cell
Cell: a = 6.331 Å, b = 7.293 Å, c = 5.046 Å
Zn ×8; neighbours 3 N at 1.97–2.06 Å
Zn ×2; neighbours 4 N at 2.02–2.10 Å
Cu ×2; neighbours 4 N at 1.94–2.27 Å
N ×4; neighbours 1 Cu at 1.94 Å, 3 Zn at 1.97–2.02 Å
N ×4; neighbours 5 Zn at 2.06–2.10 Å, 1 Cu at 2.27 Å
Volume 116.5 Å³ per formula unit, formation energy 2.01 eV per formula unit

* * *

Crystal structure (±0.05 eV/atom)

TiVC2
Space group R-3m (No. 166), 12 atoms in the conventional cell
Cell: a = 2.985 Å, c = 14.687 Å
Ti ×3 at 0.3333 0.6667 0.1667
V ×3 at 0.6667 0.3333 0.3333
C ×6 at 0.0000 0.0000 0.2528
Volume 37.8 Å³ per formula unit, formation energy -0.701 eV/atom